Relaxed crystal structures (computed, from a machine-learned potential, ±1.2 kcal/mol per atom)

MgHg4Cr4H4O18
Space group P1 (No. 1), 31 atoms in the conventional cell
Cell: a = 5.520 Å, b = 6.265 Å, c = 12.721 Å, α = 91.51 °, β = 102.01 °, γ = 113.06 °
Mg ×1 at 0.2747 0.9487 0.6685; neighbours 6 O at 2.03–2.16 Å
Cr ×1 at 0.2530 0.1683 0.4146; neighbours 4 O at 1.60–1.84 Å
Cr ×1 at 0.6575 0.3005 0.0822; neighbours 4 O at 1.61–1.73 Å
Cr ×1 at 0.6902 0.7883 0.5854; neighbours 4 O at 1.60–1.81 Å
Cr ×1 at 0.3748 0.7012 0.8994; neighbours 4 O at 1.59–1.70 Å
Hg ×1 at 0.0294 0.5925 0.3717; neighbours 2 O at 2.00–2.02 Å
Hg ×1 at 0.1014 0.9283 0.1593; neighbours 5 O at 2.10–2.60 Å
Hg ×1 at 0.9331 0.3495 0.6155; neighbours 4 O at 2.00–2.78 Å
Hg ×1 at 0.0006 0.1049 0.8831; neighbours 5 O at 2.07–2.61 Å
H ×1 at 0.4645 0.6707 0.1836; neighbours 1 O at 0.97 Å
H ×1 at 0.5775 0.8278 0.2922; neighbours 1 O at 0.97 Å
H ×1 at 0.5181 0.4039 0.7269; neighbours 1 O at 0.97 Å
H ×1 at 0.6072 0.3021 0.8291; neighbours 1 O at 0.98 Å
O ×1 at 0.0230 0.8967 0.3255; neighbours 1 Cr at 1.84 Å, 2 Hg at 2.02–2.24 Å
O ×1 at 0.7597 0.5707 0.1406; neighbours 1 Cr at 1.66 Å, 1 Hg at 2.26 Å
O ×1 at 0.9621 0.0531 0.6595; neighbours 1 Cr at 1.81 Å, 1 Hg at 2.01 Å, 1 Mg at 2.06 Å
O ×1 at 0.2305 0.4233 0.8370; neighbours 1 Cr at 1.70 Å, 1 Hg at 2.08 Å
O ×1 at 0.4709 0.3116 0.3489; neighbours 1 Cr at 1.60 Å
O ×1 at 0.8043 0.1634 0.1584; neighbours 1 Cr at 1.61 Å, 1 Hg at 2.60 Å
O ×1 at 0.4650 0.7068 0.6615; neighbours 1 Cr at 1.67 Å, 1 Mg at 2.16 Å
O ×1 at 0.2529 0.8662 0.8254; neighbours 1 Cr at 1.66 Å, 1 Mg at 2.09 Å, 1 Hg at 2.59 Å
O ×1 at 0.0220 0.2957 0.4278; neighbours 1 Cr at 1.78 Å, 2 Hg at 2.00–2.57 Å
O ×1 at 0.3079 0.1638 0.0612; neighbours 1 Cr at 1.73 Å, 2 Hg at 2.10–2.45 Å
O ×1 at 0.9361 0.6649 0.5932; neighbours 1 Cr at 1.79 Å, 1 Hg at 2.00 Å, 1 Mg at 2.03 Å
O ×1 at 0.7163 0.8021 0.9201; neighbours 1 Cr at 1.70 Å, 1 Hg at 2.07 Å
O ×1 at 0.3757 0.1123 0.5376; neighbours 1 Cr at 1.67 Å, 1 Mg at 2.04 Å, 1 Hg at 2.78 Å
O ×1 at 0.7322 0.3028 0.9646; neighbours 1 Cr at 1.63 Å, 1 Hg at 2.61 Å
O ×1 at 0.5865 0.8081 0.4606; neighbours 1 Cr at 1.60 Å
O ×1 at 0.2965 0.6994 0.0128; neighbours 1 Cr at 1.59 Å
O ×1 at 0.4111 0.7433 0.2375; neighbours 2 H at 0.97 Å, 1 Hg at 2.48 Å
O ×1 at 0.5654 0.2758 0.7499; neighbours 2 H at 0.97 Å, 1 Mg at 2.11 Å
Volume 393.1 Å³ per formula unit, formation energy -949 kcal/mol

---

Mg2SmHo
Space group Fm-3m (No. 225), 16 atoms in the conventional cell
Cell: a = 7.573 Å
Sm ×4 at 0.0000 0.0000 0.0000; neighbours 8 Mg at 3.28 Å, 6 Ho at 3.79 Å
Ho ×4 at 0.5000 0.5000 0.5000; neighbours 8 Mg at 3.28 Å, 6 Sm at 3.79 Å
Mg ×8 at 0.2500 0.7500 0.7500; neighbours 4 Sm at 3.28 Å, 4 Ho at 3.28 Å
Volume 108.6 Å³ per formula unit, formation energy -10 kcal/mol

---

Rb2CuTmCl6
Space group Fm-3m (No. 225), 40 atoms in the conventional cell
Cell: a = 10.202 Å
Rb ×8 at 0.2500 0.2500 0.2500; neighbours 12 Cl at 3.61 Å
Tm ×4 at 0.0000 0.0000 0.5000; neighbours 6 Cl at 2.58 Å
Cu ×4 at 0.0000 0.5000 0.5000; neighbours 6 Cl at 2.53 Å
Cl ×24 at 0.7525 0.5000 0.5000; neighbours 1 Cu at 2.53 Å, 1 Tm at 2.58 Å, 4 Rb at 3.61 Å
Volume 265.4 Å³ per formula unit, formation energy -492 kcal/mol

---

Fe2SiO4
Space group Fd-3m (No. 227), 56 atoms in the conventional cell, origin choice 2
Cell: a = 8.186 Å
Fe ×16 at 0.7500 0.0000 0.2500; neighbours 6 O at 2.12 Å
Si ×8 at 0.3750 0.3750 0.8750; neighbours 4 O at 1.65 Å
O ×32 at 0.9913 0.9913 0.7587; neighbours 1 Si at 1.65 Å, 3 Fe at 2.12 Å
Volume 68.6 Å³ per formula unit, formation energy -354 kcal/mol

---

SrCoNdO4
Space group Cmcm (No. 63), 28 atoms in the conventional cell
Cell: a = 5.300 Å, b = 12.071 Å, c = 5.318 Å
Sr ×4 at 0.0000 0.8948 0.2500; neighbours 9 O at 2.40–2.67 Å
Nd ×4 at 0.5000 0.8839 0.7500; neighbours 9 O at 2.35–2.70 Å
Co ×4 at 0.5000 0.7510 0.2500; neighbours 6 O at 1.88–2.06 Å
O ×4 at 0.0000 0.5788 0.7500; neighbours 1 Co at 2.06 Å, 3 Nd at 2.35–2.70 Å, 2 Sr at 2.67 Å
O ×4 at 0.5000 0.5932 0.2500; neighbours 1 Co at 1.90 Å, 3 Sr at 2.40–2.66 Å, 2 Nd at 2.66 Å
O ×8 at 0.2500 0.7500 0.5000; neighbours 2 Co at 1.88 Å, 2 Nd at 2.48 Å, 2 Sr at 2.56 Å
Volume 85.1 Å³ per formula unit, formation energy -440 kcal/mol

---

K3Tl
Space group Pm-3m (No. 221), 4 atoms in the conventional cell
Cell: a = 5.720 Å
K ×3 at 0.5000 0.0000 0.0000; neighbours 4 Tl at 4.04 Å, 8 K at 4.04 Å
Tl ×1 at 0.5000 0.5000 0.5000; neighbours 12 K at 4.04 Å
Volume 187.2 Å³ per formula unit, formation energy 2 kcal/mol

---

Na4La3NbP6O24
Space group P1 (No. 1), 114 atoms in the conventional cell
Cell: a = 8.990 Å, b = 9.006 Å, c = 22.558 Å, α = 89.81 °, β = 89.92 °, γ = 60.43 °
Na: neighbours 5 to 8 O at 2.18–3.01 Å
La: neighbours 7 to 9 O at 2.31–3.33 Å
Nb: neighbours 6 O at 1.84–2.20 Å
P: neighbours 4 O at 1.49–1.66 Å
O: neighbours 1 P at 1.49–1.66 Å, 0 to 3 Na at 2.18–3.01 Å, 0 to 2 La at 2.31–3.33 Å, 0 to 1 Nb at 1.84–2.20 Å
Volume 529.5 Å³ per formula unit, formation energy -2556 kcal/mol

---

BaNiTm2O5
Space group Immm (No. 71), 18 atoms in the conventional cell
Cell: a = 3.743 Å, b = 5.680 Å, c = 11.183 Å
Ba ×2 at 0.0000 0.5000 0.0000; neighbours 10 O at 2.84–2.92 Å
Tm ×4 at 0.5000 0.5000 0.2973; neighbours 7 O at 2.21–2.39 Å
Ni ×2 at 0.5000 0.0000 0.0000; neighbours 6 O at 1.87–2.16 Å
O ×2 at 0.5000 0.5000 0.5000; neighbours 2 Ni at 1.87 Å, 2 Tm at 2.27 Å, 2 Ba at 2.84 Å
O ×8 at 0.5000 0.7602 0.1503; neighbours 1 Ni at 2.16 Å, 3 Tm at 2.21–2.39 Å, 2 Ba at 2.92 Å
Volume 118.9 Å³ per formula unit, formation energy -650 kcal/mol